# Crystal structure (calculated, ±0.03 eV per atom)

Li2Fe4OF8
Space group Cc (No. 9), 120 atoms in the conventional cell
Cell: a = 14.950 Å, b = 8.881 Å, c = 10.533 Å, β = 94.85 °
Li ×4 at 0.8202 0.4913 0.7025; neighbours 3 F at 1.89–2.32 Å, 2 O at 1.98–2.06 Å
Li ×4 at 0.9968 0.0045 0.4943; neighbours 6 F at 1.98–2.18 Å
Li ×4 at 0.1629 0.5221 0.8048; neighbours 6 F at 1.99–2.21 Å
Li ×4 at 0.3404 0.6439 0.7675; neighbours 4 F at 1.84–1.98 Å
Fe ×4 at 0.6603 0.6573 0.7573; neighbours 2 O at 1.95–2.05 Å, 4 F at 2.04–2.34 Å
Fe ×4 at 0.7159 0.3855 0.9541; neighbours 2 O at 1.86–1.89 Å, 2 F at 2.08–2.17 Å
Fe ×4 at 0.8314 0.6788 0.9488; neighbours 1 O at 1.93 Å, 5 F at 2.02–2.24 Å
Fe ×4 at 0.9734 0.3389 0.9351; neighbours 5 F at 1.87–2.13 Å
Fe ×4 at 0.0056 0.8421 0.7479; neighbours 6 F at 1.97–2.19 Å
Fe ×4 at 0.0179 0.3318 0.5301; neighbours 6 F at 1.95–2.17 Å
Fe ×4 at 0.1653 0.6870 0.5452; neighbours 6 F at 1.99–2.13 Å
Fe ×4 at 0.2988 0.3603 0.5906; neighbours 1 O at 1.85 Å, 3 F at 1.94–2.12 Å
O ×4 at 0.7534 0.5394 0.8516; neighbours 3 Fe at 1.86–1.95 Å, 1 Li at 1.98 Å
O ×4 at 0.7512 0.6733 0.6230; neighbours 3 Fe at 1.85–2.05 Å, 1 Li at 2.06 Å
F ×4 at 0.5703 0.5107 0.6601; neighbours 1 Li at 1.98 Å, 2 Fe at 2.05–2.08 Å
F ×4 at 0.7556 0.3418 0.6055; neighbours 1 Li at 1.89 Å, 2 Fe at 1.99–2.09 Å
F ×4 at 0.8940 0.3305 0.7878; neighbours 2 Li at 1.84–1.97 Å, 1 Fe at 1.87 Å
F ×4 at 0.9451 0.6680 0.8434; neighbours 3 Fe at 2.09–2.17 Å
F ×4 at 0.9158 0.1750 0.5453; neighbours 2 Fe at 2.02–2.08 Å, 1 Li at 2.04 Å
F ×4 at 0.9201 0.4979 0.5458; neighbours 3 Fe at 2.06–2.24 Å, 1 Li at 2.32 Å
F ×4 at 0.9315 0.8312 0.5593; neighbours 1 Li at 1.98 Å, 3 Fe at 2.05–2.19 Å
F ×4 at 0.0789 0.8402 0.9302; neighbours 1 Li at 2.00 Å, 3 Fe at 2.08–2.13 Å
F ×4 at 0.0836 0.4844 0.9527; neighbours 1 Li at 2.06 Å, 3 Fe at 2.09–2.13 Å
F ×4 at 0.0746 0.1818 0.9267; neighbours 3 Fe at 2.06–2.29 Å, 1 Li at 2.18 Å
F ×4 at 0.0904 0.6816 0.6925; neighbours 2 Fe at 1.99–2.03 Å, 1 Li at 2.09 Å
F ×4 at 0.0897 0.3433 0.6932; neighbours 2 Fe at 1.95–2.04 Å, 1 Li at 2.21 Å
F ×4 at 0.2299 0.3454 0.8864; neighbours 1 Li at 2.01 Å, 3 Fe at 2.02–2.34 Å
F ×4 at 0.2514 0.6604 0.8958; neighbours 2 Li at 1.98 Å, 2 Fe at 2.12–2.17 Å
F ×4 at 0.2513 0.5439 0.6581; neighbours 2 Li at 1.91–2.13 Å, 2 Fe at 1.94–2.10 Å
F ×4 at 0.4240 0.4912 0.8141; neighbours 2 Li at 1.88–2.11 Å, 1 Fe at 1.97 Å
Volume 174.2 Å³ per formula unit, formation energy -36.16 eV per formula unit